Crystal structure (calculated, machine-learned potential, ±0.05 eV per atom)

### RuNiSb6
Space group C2/m (No. 12), 32 atoms in the conventional cell
Cell: a = 12.855 Å, b = 9.169 Å, c = 9.139 Å, β = 134.67 °
Ni ×4; neighbours 6 Sb at 2.55–2.58 Å
Sb ×4; neighbours 2 Ru at 2.57 Å, 2 Sb at 2.85–2.97 Å
Sb ×4; neighbours 2 Ni at 2.58 Å, 2 Sb at 2.85–2.97 Å
Sb ×8; neighbours 1 Ni at 2.55 Å, 1 Ru at 2.59 Å, 2 Sb at 2.86–2.96 Å
Sb ×8; neighbours 1 Ni at 2.56 Å, 1 Ru at 2.58 Å, 2 Sb at 2.86–2.96 Å
Ru ×4; neighbours 6 Sb at 2.57–2.59 Å
Volume 191.5 Å³ per formula unit, formation energy -1.87 eV per formula unit

* * *

Crystal structures

### Sm2RuNi
Space group Fm-3m (No. 225), 16 atoms in the conventional cell
Cell: a = 6.837 Å
Sm ×8 at 0.2500 0.7500 0.7500; neighbours 4 Ni at 2.96 Å, 4 Ru at 2.96 Å, 18 Sm at 3.42–4.83 Å
Ni ×4 at 0.5000 0.0000 0.0000; neighbours 8 Sm at 2.96 Å
Ru ×4 at 0.0000 0.5000 0.5000; neighbours 8 Sm at 2.96 Å
Volume 79.9 Å³ per formula unit, formation energy -1.08 eV per formula unit

### Tm2RuNi
Space group Fm-3m (No. 225), 16 atoms in the conventional cell
Cell: a = 6.642 Å
Tm ×8 at 0.2500 0.2500 0.2500; neighbours 4 Ru at 2.88 Å, 4 Ni at 2.88 Å, 18 Tm at 3.32–4.70 Å
Ni ×4 at 0.5000 0.5000 0.5000; neighbours 8 Tm at 2.88 Å, 6 Ru at 3.32 Å
Ru ×4 at 0.0000 0.5000 0.5000; neighbours 8 Tm at 2.88 Å, 6 Ni at 3.32 Å
Volume 73.3 Å³ per formula unit, formation energy -1.76 eV per formula unit